# Polymorphs of MoW3Se2S6 (calculated, ±8 kJ/mol)

1) P3m1, 293.0 Å³ per formula unit, energy above the lowest 20.7 kJ/mol; a = 3.180 Å, c = 33.460 Å
   Mo: 6 S at 2.40 Å
   W: 0 to 6 S at 2.41 Å, 0 to 6 Se at 2.51 Å
   Se: 3 W at 2.51 Å
   S: 0 to 3 W at 2.41 Å, 0 to 3 Mo at 2.40 Å

2) P3m1, 292.8 Å³ per formula unit, energy above the lowest 20.0 kJ/mol; a = 3.180 Å, c = 33.430 Å
   Mo: 6 S at 2.40 Å
   W: 0 to 6 S at 2.41 Å, 0 to 6 Se at 2.51 Å
   Se: 3 W at 2.51 Å
   S: 0 to 3 W at 2.41 Å, 0 to 3 Mo at 2.40 Å

3) P3m1, 296.4 Å³ per formula unit, energy above the lowest 0.0 kJ/mol; a = 3.178 Å, c = 33.877 Å
   Mo: 6 Se at 2.50 Å
   W: 6 S at 2.41 Å
   Se: 3 Mo at 2.50 Å
   S: 3 W at 2.41 Å

---

# Polymorphs of MoW3Se6S2 (±1.9 kcal/mol)

a) P3m1, 316.4 Å³ per formula unit, relative energy 0.0 kcal/mol; a = 3.244 Å, c = 34.716 Å
   Mo: 6 Se at 2.51 Å
   W: 0 to 6 S at 2.42 Å, 0 to 6 Se at 2.52 Å
   Se: 0 to 3 W at 2.52 Å, 0 to 3 Mo at 2.51 Å
   S: 3 W at 2.42 Å

b) P3m1, 312.4 Å³ per formula unit, relative energy 4.6 kcal/mol; a = 3.245 Å, c = 34.270 Å
   Mo: 6 S at 2.42 Å
   W: 6 Se at 2.52 Å
   Se: 3 W at 2.52 Å
   S: 3 Mo at 2.42 Å

c) P3m1, 312.9 Å³ per formula unit, relative energy 0.3 kcal/mol; a = 3.243 Å, c = 34.363 Å
   Mo: 6 Se at 2.51 Å
   W: 0 to 6 Se at 2.52 Å, 0 to 6 S at 2.42 Å
   Se: 0 to 3 Mo at 2.51 Å, 0 to 3 W at 2.52 Å
   S: 3 W at 2.42 Å

---

# Polymorphs of MoW3Se8 (±8 kJ/mol)

A) P3m1, 324.5 Å³ per formula unit, relative energy 0.0 kJ/mol; a = 3.277 Å, c = 34.893 Å
   Mo: 6 Se at 2.52 Å
   W: 6 Se at 2.52 Å
   Se: 0 to 3 Mo at 2.52 Å, 0 to 3 W at 2.52 Å

B) P3m1, 324.8 Å³ per formula unit, relative energy 0.7 kJ/mol; a = 3.276 Å, c = 34.948 Å
   Mo: 6 Se at 2.52 Å
   W: 6 Se at 2.52 Å
   Se: 0 to 3 W at 2.52 Å, 0 to 3 Mo at 2.52 Å

---

# Polymorphs of MoW3Te4Se2S2 (±7 meV/atom)

1) P3m1, 341.5 Å³ per formula unit, relative energy 37 meV/atom; a = 3.360 Å, c = 34.918 Å
   Te: 3 W at 2.69 Å
   Mo: 6 S at 2.45 Å
   W: 0 to 6 Te at 2.69 Å, 0 to 6 W at 3.36 Å, 0 to 6 Se at 2.54 Å
   Se: 3 W at 2.54 Å
   S: 3 Mo at 2.45 Å

2) P3m1, 341.6 Å³ per formula unit, relative energy 4 meV/atom; a = 3.354 Å, c = 35.066 Å
   Te: 0 to 3 W at 2.69 Å, 0 to 3 Mo at 2.69 Å
   Mo: 6 Te at 2.69 Å, 6 Mo at 3.35 Å
   W: 0 to 6 S at 2.45 Å, 0 to 6 Se at 2.54 Å, 0 to 6 Te at 2.69 Å, 0 to 6 W at 3.35 Å
   Se: 3 W at 2.54 Å
   S: 3 W at 2.45 Å

3) P3m1, 358.8 Å³ per formula unit, relative energy 0 meV/atom; a = 3.352 Å, c = 36.871 Å
   Te: 0 to 3 W at 2.69 Å, 0 to 3 Mo at 2.69 Å
   Mo: 6 Te at 2.69 Å, 6 Mo at 3.35 Å
   W: 0 to 6 S at 2.45 Å, 0 to 6 Te at 2.69 Å, 0 to 6 W at 3.35 Å, 0 to 6 Se at 2.54 Å
   Se: 3 W at 2.54 Å
   S: 3 W at 2.45 Å

4) P3m1, 348.4 Å³ per formula unit, relative energy 35 meV/atom; a = 3.360 Å, c = 35.637 Å
   Te: 3 W at 2.69 Å
   Mo: 6 S at 2.45 Å
   W: 0 to 6 Se at 2.54 Å, 0 to 6 Te at 2.69 Å, 0 to 6 W at 3.36 Å
   Se: 3 W at 2.54 Å
   S: 3 Mo at 2.45 Å

---

# Polymorphs of MoW3Te6Se2

a) P3m1, 377.2 Å³ per formula unit, energy above the lowest 19 meV/atom; a = 3.453 Å, c = 36.526 Å
   Te: 3 W at 2.70 Å
   Mo: 6 Se at 2.56 Å
   W: 6 Te at 2.70 Å, 6 W at 3.45 Å
   Se: 3 Mo at 2.56 Å

b) P3m1, 377.6 Å³ per formula unit, energy above the lowest 2 meV/atom; a = 3.449 Å, c = 36.658 Å
   Te: 0 to 3 Mo at 2.70 Å, 0 to 3 W at 2.70 Å
   Mo: 6 Te at 2.70 Å, 6 Mo at 3.45 Å
   W: 0 to 6 Te at 2.70 Å, 0 to 6 W at 3.45 Å, 0 to 6 Se at 2.56 Å
   Se: 3 W at 2.56 Å

c) P3m1, 385.4 Å³ per formula unit, energy above the lowest 19 meV/atom; a = 3.451 Å, c = 37.374 Å
   Te: 3 W at 2.70 Å
   Mo: 6 Se at 2.56 Å
   W: 6 Te at 2.70 Å, 6 W at 3.45 Å
   Se: 3 Mo at 2.56 Å

d) P3m1, 384.0 Å³ per formula unit, energy above the lowest 0 meV/atom; a = 3.448 Å, c = 37.308 Å
   Te: 0 to 3 W at 2.70 Å, 0 to 3 Mo at 2.70 Å
   Mo: 6 Te at 2.70 Å, 6 Mo at 3.45 Å
   W: 0 to 6 Se at 2.56 Å, 0 to 6 Te at 2.70 Å, 0 to 6 W at 3.45 Å
   Se: 3 W at 2.56 Å

---

# Polymorphs of MoWO6 (±5 kJ/mol)

A) Cm, 111.9 Å³ per formula unit, energy above the lowest 0.0 kJ/mol; a = 5.547 Å, b = 5.505 Å, c = 7.329 Å, β = 90.0 °
   Mo: 6 O at 1.72–2.21 Å
   W: 6 O at 1.76–2.17 Å
   O: 0 to 2 W at 1.76–2.17 Å, 0 to 2 Mo at 1.72–2.21 Å
B) Cm, 107.4 Å³ per formula unit, energy above the lowest 8.7 kJ/mol; a = 9.137 Å, b = 5.400 Å, c = 5.329 Å, β = 125.2 °
   Mo: 6 O at 1.75–2.12 Å
   W: 6 O at 1.76–2.11 Å
   O: 1 W at 1.76–2.11 Å, 1 Mo at 1.75–2.12 Å
C) P1, 106.2 Å³ per formula unit, energy above the lowest 3.0 kJ/mol; a = 5.219 Å, b = 5.281 Å, c = 7.705 Å, α = 90.0 °, β = 90.0 °, γ = 90.0 °
   Mo: 6 O at 1.73–2.18 Å
   W: 6 O at 1.75–2.19 Å
   O: 1 W at 1.75–2.19 Å, 1 Mo at 1.73–2.18 Å